# Reaction energies between solids at 0 K (calculated)

3 K2S + 2 GdBr3 ⟶ 6 KBr + Gd2S3
Formation energies (kcal/mol): K2S −86.7; GdBr3 −193.8; KBr −92.5; Gd2S3 −276.1.
ΔE = 6×(−92.5) + 1×(−276.1) − 3×(−86.7) − 2×(−193.8) ≈ −183 ± 9 kcal/mol

2 ScF3 + La2S3 ⟶ Sc2S3 + 2 LaF3
Formation energies (kcal/mol): ScF3 −395.0; La2S3 −287.1; Sc2S3 −255.4; LaF3 −412.2.
ΔE = 1×(−255.4) + 2×(−412.2) − 2×(−395.0) − 1×(−287.1) ≈ −3 ± 7 kcal/mol

2 Lu2S3 + 3 ZrO2 ⟶ 2 Lu2O3 + 3 ZrS2
Formation energies (kcal/mol): Lu2S3 −270; ZrO2 −263; Lu2O3 −458; ZrS2 −121.
ΔE = 2×(−458) + 3×(−121) − 2×(−270) − 3×(−263) = 50 ± 10 kcal/mol

2 LiBr + ZnS ⟶ Li2S + ZnBr2
Formation energies (kcal/mol): LiBr −82.4; ZnS −48.3; Li2S −106.9; ZnBr2 −76.6.
ΔE = 1×(−106.9) + 1×(−76.6) − 2×(−82.4) − 1×(−48.3) ≈ 30 ± 3 kcal/mol